## Relaxed crystal structures (computed, machine-learned potential, ±1.2 kcal/mol per atom)

Be17Os3
Space group Im-3 (No. 204), 160 atoms in the conventional cell
Cell: a = 11.297 Å
Be ×12 at 0.0000 0.4046 0.0000; neighbours 7 Be at 2.15–2.28 Å, 2 Os at 2.41 Å
Be ×12 at 0.0000 0.6973 0.5000; neighbours 8 Be at 2.04–2.23 Å, 2 Os at 2.59 Å
Be ×16 at 0.3378 0.6622 0.6622; neighbours 6 Be at 2.12–2.15 Å, 3 Os at 2.43 Å
Be ×24 at 0.4070 0.5000 0.7345; neighbours 6 Be at 2.10–2.19 Å, 3 Os at 2.42–2.48 Å
Be ×24 at 0.1499 0.5000 0.9034; neighbours 9 Be at 2.04–2.28 Å, 3 Os at 2.50–2.53 Å
Be ×48 at 0.1603 0.7020 0.6148; neighbours 7 Be at 2.12–2.24 Å, 3 Os at 2.39–2.46 Å
Os ×24 at 0.1983 0.5000 0.6873; neighbours 16 Be at 2.39–2.59 Å
Volume 180.2 Å³ per formula unit, formation energy -121 kcal/mol
Same arrangement of atoms: Be17Ru3

Sr2Cr2GaO7
Space group Ima2 (No. 46), 48 atoms in the conventional cell
Cell: a = 22.514 Å, b = 5.203 Å, c = 5.150 Å
Sr ×8 at 0.8537 0.4929 0.0052; neighbours 9 O at 2.43–2.83 Å
Cr ×8 at 0.5551 0.9999 0.0061; neighbours 4 O at 1.77–1.90 Å, 1 Cr at 2.48 Å
Ga ×4 at 0.7500 0.9296 0.9513; neighbours 4 O at 1.85–1.88 Å
O ×8 at 0.9391 0.2580 0.7473; neighbours 2 Cr at 1.77–1.90 Å, 2 Sr at 2.64 Å
O ×4 at 0.7500 0.9061 0.5864; neighbours 2 Ga at 1.88 Å, 2 Sr at 2.43 Å
O ×8 at 0.6724 0.4754 0.5177; neighbours 1 Ga at 1.85 Å, 4 Sr at 2.51–2.83 Å
O ×8 at 0.5634 0.7415 0.2644; neighbours 2 Cr at 1.78–1.90 Å, 2 Sr at 2.63 Å
Volume 150.8 Å³ per formula unit, formation energy -637 kcal/mol

Na2CdSi2O6
Space group Pmn2_1 (No. 31), 66 atoms in the conventional cell
Cell: a = 10.368 Å, b = 7.419 Å, c = 10.449 Å
Na ×4 at 0.7587 0.7285 0.4929; neighbours 8 O at 2.25–2.89 Å
Na ×2 at 0.5000 0.9925 0.5096; neighbours 6 O at 2.27–2.42 Å
Na ×2 at 0.5000 0.7747 0.2752; neighbours 9 O at 2.47–3.02 Å
Na ×4 at 0.7750 0.7845 0.0160; neighbours 8 O at 2.32–2.96 Å
Cd ×2 at 0.0000 0.4828 0.4993; neighbours 6 O at 2.25–2.43 Å
Cd ×2 at 0.0000 0.2307 0.2462; neighbours 4 O at 2.10–2.40 Å
Cd ×2 at 0.5000 0.2509 0.7504; neighbours 6 O at 2.27–2.35 Å
Si ×4 at 0.2233 0.5305 0.7589; neighbours 4 O at 1.60–1.64 Å
Si ×2 at 0.0000 0.9996 0.5354; neighbours 4 O at 1.60–1.64 Å
Si ×2 at 0.5000 0.4998 0.4706; neighbours 4 O at 1.59–1.64 Å
Si ×4 at 0.2231 0.9685 0.7461; neighbours 4 O at 1.58–1.65 Å
O ×4 at 0.8643 0.5235 0.3115; neighbours 1 Si at 1.61 Å, 2 Cd at 2.28–2.43 Å, 1 Na at 2.67 Å
O ×4 at 0.7791 0.7487 0.7480; neighbours 2 Si at 1.62 Å, 2 Na at 2.68–2.81 Å
O ×4 at 0.1354 0.9773 0.1973; neighbours 1 Si at 1.60 Å, 2 Cd at 2.27–2.40 Å, 2 Na at 2.42–2.55 Å
O ×2 at 0.5000 0.3068 0.5357; neighbours 1 Si at 1.59 Å, 1 Cd at 2.28 Å, 3 Na at 2.35–2.44 Å
O ×2 at 0.5000 0.8223 0.9461; neighbours 1 Si at 1.62 Å, 2 Cd at 2.13–2.33 Å, 2 Na at 2.96 Å
O ×4 at 0.8757 0.4743 0.8745; neighbours 2 Si at 1.64 Å, 3 Na at 2.39–2.93 Å
O ×4 at 0.6720 0.9536 0.3772; neighbours 1 Si at 1.58 Å, 4 Na at 2.25–2.49 Å
O ×4 at 0.1255 0.0268 0.6283; neighbours 2 Si at 1.64–1.65 Å, 3 Na at 2.40–2.89 Å
O ×2 at 0.5000 0.6786 0.5558; neighbours 1 Si at 1.60 Å, 1 Cd at 2.10 Å, 4 Na at 2.38–3.02 Å
O ×4 at 0.6747 0.5505 0.1251; neighbours 1 Si at 1.60 Å, 1 Cd at 2.25 Å, 3 Na at 2.32–2.92 Å
O ×2 at 0.5000 0.1970 0.9717; neighbours 1 Si at 1.60 Å, 2 Cd at 2.35–2.39 Å, 2 Na at 2.57 Å
Volume 134.0 Å³ per formula unit, formation energy -658 kcal/mol

Sb8Cl27F13
Space group P1 (No. 1), 48 atoms in the conventional cell
Cell: a = 8.050 Å, b = 9.296 Å, c = 17.752 Å, α = 84.61 °, β = 84.95 °, γ = 73.88 °
Sb ×1 at 0.4032 0.8842 0.9456; neighbours 2 F at 1.89–1.91 Å, 4 Cl at 2.30–2.53 Å
Sb ×1 at 0.7990 0.3547 0.4255; neighbours 3 F at 1.86–1.88 Å, 3 Cl at 2.29–2.79 Å
Sb ×1 at 0.5358 0.3588 0.6511; neighbours 2 F at 1.89–1.95 Å, 1 Cl at 2.33 Å
Sb ×1 at 0.8890 0.1565 0.8500; neighbours 3 Cl at 2.32–2.38 Å
Sb ×1 at 0.0644 0.8327 0.1376; neighbours 1 F at 1.88 Å, 2 Cl at 2.32–2.52 Å
Sb ×1 at 0.2838 0.7149 0.3663; neighbours 3 Cl at 2.31–2.65 Å, 1 F at 2.34 Å
Sb ×1 at 0.1699 0.7422 0.5964; neighbours 2 F at 1.89–1.98 Å, 1 Cl at 2.32 Å
Sb ×1 at 0.6066 0.1676 0.0838; neighbours 3 F at 1.87–1.92 Å, 3 Cl at 2.28–2.55 Å
Cl ×1 at 0.0757 0.7343 0.8088; neighbours 1 Cl at 2.00 Å
Cl ×1 at 0.8889 0.7549 0.7384; neighbours 1 Cl at 2.00 Å
Cl ×1 at 0.7004 0.8273 0.9253; neighbours 1 Sb at 2.31 Å
Cl ×1 at 0.4587 0.3379 0.2872; neighbours 1 Cl at 1.99 Å
Cl ×1 at 0.9839 0.3635 0.8691; neighbours 1 Sb at 2.32 Å
Cl ×1 at 0.2440 0.3042 0.4900; neighbours 1 Cl at 1.99 Å
Cl ×1 at 0.3774 0.6567 0.9147; neighbours 1 Sb at 2.30 Å
Cl ×1 at 0.2076 0.3749 0.2733; neighbours 1 Cl at 1.99 Å
Cl ×1 at 0.1312 0.1678 0.4468; neighbours 1 Cl at 1.99 Å, 1 Sb at 2.79 Å
Cl ×1 at 0.2601 0.3891 0.7116; neighbours 1 Sb at 2.33 Å
Cl ×1 at 0.9721 0.1481 0.7183; neighbours 1 Sb at 2.38 Å
Cl ×1 at 0.6026 0.2982 0.8237; neighbours 1 Sb at 2.38 Å
Cl ×1 at 0.3915 0.0014 0.6302; neighbours 1 Cl at 2.00 Å
Cl ×1 at 0.4804 0.8574 0.3548; neighbours 1 Sb at 2.31 Å
Cl ×1 at 0.4541 0.0561 0.1743; neighbours 1 Sb at 2.28 Å
Cl ×1 at 0.7017 0.1500 0.4673; neighbours 1 Sb at 2.29 Å
Cl ×1 at 0.4062 0.1361 0.9870; neighbours 2 Sb at 2.53–2.55 Å
Cl ×1 at 0.6161 0.8644 0.5928; neighbours 1 Cl at 2.00 Å
Cl ×1 at 0.8755 0.7421 0.2229; neighbours 1 Sb at 2.32 Å
Cl ×1 at 0.3192 0.7132 0.2164; neighbours 2 Sb at 2.52–2.65 Å
Cl ×1 at 0.0339 0.9137 0.3650; neighbours 1 Sb at 2.32 Å
Cl ×1 at 0.9354 0.4167 0.0838; neighbours 1 Cl at 1.99 Å
Cl ×1 at 0.9745 0.6382 0.5485; neighbours 1 Sb at 2.32 Å
Cl ×1 at 0.3488 0.0079 0.8267; neighbours 1 Sb at 2.32 Å
Cl ×1 at 0.0299 0.5669 0.0198; neighbours 1 Cl at 1.99 Å
Cl ×1 at 0.4298 0.4082 0.0839; neighbours 1 Sb at 2.29 Å
Cl ×1 at 0.8454 0.2915 0.3023; neighbours 1 Sb at 2.29 Å
F ×1 at 0.4207 0.4591 0.5607; neighbours 1 Sb at 1.95 Å
F ×1 at 0.7725 0.9754 0.0744; neighbours 1 Sb at 1.92 Å
F ×1 at 0.8090 0.3857 0.5281; neighbours 1 Sb at 1.88 Å
F ×1 at 0.7327 0.2204 0.9953; neighbours 1 Sb at 1.89 Å
F ×1 at 0.0293 0.9403 0.5764; neighbours 1 Sb at 1.89 Å
F ×1 at 0.4199 0.8195 0.0496; neighbours 1 Sb at 1.89 Å
F ×1 at 0.2849 0.7578 0.4940; neighbours 2 Sb at 1.98–2.34 Å
F ×1 at 0.1610 0.9559 0.9720; neighbours 1 Sb at 1.91 Å
F ×1 at 0.7543 0.2127 0.1480; neighbours 1 Sb at 1.87 Å
F ×1 at 0.9261 0.4950 0.4036; neighbours 1 Sb at 1.86 Å
F ×1 at 0.5546 0.5484 0.6736; neighbours 1 Sb at 1.89 Å
F ×1 at 0.5867 0.4983 0.4156; neighbours 1 Sb at 1.86 Å
F ×1 at 0.0426 0.0111 0.1845; neighbours 1 Sb at 1.88 Å
Volume 1267.9 Å³ per formula unit, formation energy -1348 kcal/mol

NpBO3
Space group R3m (No. 160), 15 atoms in the conventional cell
Cell: a = 5.041 Å, c = 7.906 Å
Np ×3 at 0.6667 0.3333 0.8839; neighbours 9 O at 2.39–2.65 Å
B ×3 at 0.6667 0.3333 0.4374; neighbours 3 O at 1.37 Å
O ×9 at 0.8440 0.6879 0.1150; neighbours 1 B at 1.37 Å, 3 Np at 2.39–2.65 Å
Volume 58.0 Å³ per formula unit, formation energy -356 kcal/mol
Same arrangement of atoms: UBO3

Li4MnFe3P4O16
Space group P-1 (No. 2), 56 atoms in the conventional cell
Cell: a = 7.596 Å, b = 7.597 Å, c = 10.283 Å, α = 90.05 °, β = 90.05 °, γ = 104.11 °
Li ×2 at 0.7491 0.7521 0.5011; neighbours 6 O at 2.07–2.19 Å
Li ×1 at 0.0000 0.5000 0.5000; neighbours 6 O at 2.08–2.18 Å
Li ×1 at 0.5000 0.0000 0.5000; neighbours 6 O at 2.05–2.17 Å
Li ×2 at 0.2510 0.7508 0.9987; neighbours 6 O at 2.08–2.17 Å
Li ×1 at 0.5000 0.5000 0.0000; neighbours 6 O at 2.08–2.17 Å
Li ×1 at 0.0000 0.0000 0.0000; neighbours 6 O at 2.07–2.16 Å
Mn ×2 at 0.6373 0.3867 0.7192; neighbours 6 O at 2.11–2.26 Å
Fe ×2 at 0.1388 0.3888 0.7812; neighbours 6 O at 2.05–2.25 Å
Fe ×2 at 0.6401 0.8901 0.7813; neighbours 6 O at 2.05–2.26 Å
Fe ×2 at 0.1373 0.8880 0.7194; neighbours 6 O at 2.05–2.24 Å
P ×2 at 0.9178 0.6674 0.9075; neighbours 4 O at 1.52–1.55 Å
P ×2 at 0.4144 0.1647 0.9081; neighbours 4 O at 1.52–1.55 Å
P ×2 at 0.4172 0.6699 0.5951; neighbours 4 O at 1.52–1.55 Å
P ×2 at 0.9200 0.1674 0.5934; neighbours 4 O at 1.52–1.55 Å
O ×2 at 0.0193 0.2698 0.9544; neighbours 1 P at 1.54 Å, 2 Li at 2.07 Å, 1 Fe at 2.10 Å
O ×2 at 0.5217 0.7711 0.9543; neighbours 1 P at 1.54 Å, 2 Li at 2.08 Å, 1 Fe at 2.10 Å
O ×2 at 0.2521 0.0021 0.9061; neighbours 1 P at 1.52 Å, 2 Li at 2.13 Å, 1 Fe at 2.20 Å
O ×2 at 0.7551 0.5051 0.9056; neighbours 1 P at 1.52 Å, 2 Li at 2.16 Å, 1 Mn at 2.21 Å
O ×2 at 0.0859 0.6318 0.8360; neighbours 1 P at 1.55 Å, 2 Fe at 2.06–2.24 Å, 1 Li at 2.15 Å
O ×2 at 0.3789 0.3331 0.8369; neighbours 1 P at 1.55 Å, 1 Fe at 2.05 Å, 1 Li at 2.17 Å, 1 Mn at 2.26 Å
O ×2 at 0.8825 0.8358 0.8360; neighbours 1 P at 1.55 Å, 2 Fe at 2.06–2.23 Å, 1 Li at 2.16 Å
O ×2 at 0.5830 0.1295 0.8370; neighbours 1 P at 1.55 Å, 1 Fe at 2.05 Å, 1 Li at 2.17 Å, 1 Mn at 2.25 Å
O ×2 at 0.8886 0.3379 0.6638; neighbours 1 P at 1.55 Å, 1 Mn at 2.11 Å, 1 Li at 2.14 Å, 1 Fe at 2.20 Å
O ×2 at 0.0886 0.1309 0.6639; neighbours 1 P at 1.55 Å, 2 Fe at 2.05–2.25 Å, 1 Li at 2.16 Å
O ×2 at 0.5873 0.6381 0.6656; neighbours 1 P at 1.55 Å, 1 Mn at 2.11 Å, 1 Li at 2.15 Å, 1 Fe at 2.21 Å
O ×2 at 0.3801 0.8382 0.6654; neighbours 1 P at 1.55 Å, 2 Fe at 2.05–2.26 Å, 1 Li at 2.17 Å
O ×2 at 0.2566 0.5054 0.5970; neighbours 1 P at 1.52 Å, 2 Li at 2.18 Å, 1 Fe at 2.19 Å
O ×2 at 0.7555 0.0067 0.5971; neighbours 1 P at 1.52 Å, 2 Li at 2.16 Å, 1 Fe at 2.18 Å
O ×2 at 0.5206 0.2680 0.5432; neighbours 1 P at 1.54 Å, 2 Li at 2.05–2.07 Å, 1 Mn at 2.12 Å
O ×2 at 0.0188 0.7715 0.5453; neighbours 1 P at 1.54 Å, 2 Li at 2.07–2.08 Å, 1 Fe at 2.10 Å
Volume 287.7 Å³ per formula unit, formation energy -1572 kcal/mol

## Relaxed crystal structures (±5 kJ/mol per atom)

Gd3Dy
Space group Pm-3m (No. 221), 4 atoms in the conventional cell
Cell: a = 5.026 Å
Gd ×3 at 0.0000 0.5000 0.5000; neighbours 8 Gd at 3.55 Å, 4 Dy at 3.55 Å
Dy ×1 at 0.0000 0.0000 0.0000; neighbours 12 Gd at 3.55 Å
Volume 127.0 Å³ per formula unit, formation energy 13 kJ/mol

AgDyH2C2SO9
Space group C2/m (No. 12), 64 atoms in the conventional cell
Cell: a = 13.580 Å, b = 6.862 Å, c = 9.061 Å, β = 116.46 °
Dy ×4 at 0.7559 0.0000 0.2356; neighbours 8 O at 2.28–2.44 Å
Ag ×4 at 0.9175 0.0000 0.8271; neighbours 4 O at 2.26–2.55 Å
H ×4 at 0.5829 0.0000 0.3557; neighbours 1 O at 0.97 Å
H ×4 at 0.6943 0.0000 0.5159; neighbours 1 O at 0.96 Å
C ×4 at 0.9816 0.0000 0.5686; neighbours 2 O at 1.25 Å, 1 C at 1.53 Å
C ×4 at 0.0000 0.3895 0.0000; neighbours 2 O at 1.25 Å, 1 C at 1.52 Å
S ×4 at 0.6719 0.0000 0.7974; neighbours 4 O at 1.45–1.48 Å
O ×4 at 0.6626 0.0000 0.3972; neighbours 2 H at 0.96 Å, 1 Dy at 2.32 Å
O ×4 at 0.5569 0.0000 0.7619; neighbours 1 S at 1.45 Å
O ×8 at 0.6990 0.8279 0.7235; neighbours 1 S at 1.48 Å, 1 Dy at 2.32 Å
O ×4 at 0.7438 0.0000 0.9766; neighbours 1 S at 1.48 Å, 1 Dy at 2.28 Å
O ×8 at 0.5895 0.8081 0.0887; neighbours 1 C at 1.25 Å, 1 Ag at 2.26 Å, 1 Dy at 2.44 Å
O ×4 at 0.5551 0.5000 0.7143; neighbours 1 C at 1.25 Å, 1 Dy at 2.40 Å, 1 Ag at 2.50 Å
O ×4 at 0.8801 0.0000 0.5251; neighbours 1 C at 1.25 Å, 1 Dy at 2.40 Å, 1 Ag at 2.55 Å
Volume 189.0 Å³ per formula unit, formation energy -2669 kJ/mol

Nb5As3
Space group Pnma (No. 62), 64 atoms in the conventional cell
Cell: a = 26.051 Å, b = 3.505 Å, c = 11.766 Å
Nb ×4 at 0.5325 0.2500 0.4159; neighbours 5 As at 2.62–2.86 Å, 11 Nb at 3.01–3.73 Å
Nb ×4 at 0.3973 0.2500 0.9323; neighbours 5 As at 2.55–2.69 Å, 10 Nb at 2.90–3.51 Å
Nb ×4 at 0.8770 0.2500 0.2889; neighbours 5 As at 2.66–3.06 Å, 11 Nb at 2.87–3.65 Å
Nb ×4 at 0.8494 0.7500 0.0564; neighbours 5 As at 2.55–2.62 Å, 10 Nb at 2.99–3.51 Å
Nb ×4 at 0.2243 0.7500 0.3798; neighbours 5 As at 2.53–2.65 Å, 10 Nb at 2.84–3.58 Å
Nb ×4 at 0.1362 0.7500 0.1470; neighbours 5 As at 2.58–2.81 Å, 10 Nb at 2.99–3.58 Å
Nb ×4 at 0.4538 0.7500 0.3026; neighbours 4 As at 2.56–2.71 Å, 10 Nb at 2.87–3.51 Å
Nb ×4 at 0.4984 0.7500 0.8937; neighbours 5 As at 2.62–2.87 Å, 11 Nb at 3.06–3.73 Å
Nb ×4 at 0.3230 0.7500 0.0387; neighbours 4 As at 2.57–2.78 Å, 10 Nb at 2.84–3.51 Å
Nb ×4 at 0.7391 0.2500 0.3447; neighbours 5 As at 2.61–2.79 Å, 11 Nb at 3.12–3.65 Å
As ×4 at 0.9239 0.2500 0.0509; neighbours 9 Nb at 2.58–3.06 Å
As ×4 at 0.3430 0.7500 0.8070; neighbours 8 Nb at 2.62–2.79 Å
As ×4 at 0.8026 0.7500 0.2472; neighbours 7 Nb at 2.53–2.67 Å
As ×4 at 0.7201 0.7500 0.5037; neighbours 8 Nb at 2.59–2.81 Å
As ×4 at 0.4276 0.7500 0.0800; neighbours 9 Nb at 2.59–2.87 Å
As ×4 at 0.5489 0.7500 0.2486; neighbours 7 Nb at 2.55–2.72 Å
Volume 134.3 Å³ per formula unit, formation energy -559 kJ/mol

LiAuC4S4O12F12
Space group P-1 (No. 2), 34 atoms in the conventional cell
Cell: a = 5.051 Å, b = 8.497 Å, c = 10.353 Å, α = 94.36 °, β = 93.31 °, γ = 94.20 °
Li ×1 at 0.0000 0.5000 0.0000; neighbours 6 O at 2.04–2.18 Å
Au ×1 at 0.5000 0.0000 0.0000; neighbours 4 O at 1.98 Å
C ×2 at 0.8386 0.1706 0.6528; neighbours 3 F at 1.32 Å, 1 S at 1.83 Å
C ×2 at 0.4534 0.6710 0.6797; neighbours 3 F at 1.32 Å, 1 S at 1.83 Å
S ×2 at 0.4814 0.6600 0.8561; neighbours 3 O at 1.42–1.52 Å, 1 C at 1.83 Å
S ×2 at 0.9139 0.1603 0.8274; neighbours 3 O at 1.43–1.52 Å, 1 C at 1.83 Å
O ×2 at 0.0472 0.3102 0.8710; neighbours 1 S at 1.43 Å, 1 Li at 2.05 Å
O ×2 at 0.6309 0.1439 0.8702; neighbours 1 S at 1.52 Å, 1 Au at 1.99 Å
O ×2 at 0.2142 0.6508 0.8941; neighbours 1 S at 1.43 Å, 1 Li at 2.04 Å
O ×2 at 0.6470 0.5350 0.8782; neighbours 1 S at 1.42 Å, 1 Li at 2.18 Å
O ×2 at 0.6328 0.8173 0.9000; neighbours 1 S at 1.52 Å, 1 Au at 1.98 Å
O ×2 at 0.0506 0.0211 0.8413; neighbours 1 S at 1.43 Å
F ×2 at 0.0665 0.1894 0.5968; neighbours 1 C at 1.32 Å
F ×2 at 0.6917 0.6859 0.6339; neighbours 1 C at 1.32 Å
F ×2 at 0.3202 0.7939 0.6520; neighbours 1 C at 1.32 Å
F ×2 at 0.3223 0.5395 0.6259; neighbours 1 C at 1.32 Å
F ×2 at 0.7058 0.0382 0.6030; neighbours 1 C at 1.32 Å
F ×2 at 0.6962 0.2918 0.6325; neighbours 1 C at 1.32 Å
Volume 441.0 Å³ per formula unit, formation energy -4796 kJ/mol